# Lowest-energy products of mixtures of solids, 0 K (computed, machine-learned potential)

CuTe + ZnTe: no products of lower energy found
Rb2S + Be: no products of lower energy found
3 PuSe2 + 4 Gd = Pu + 4 GdSe + 2 PuSe   -206 ± 11 kcal/mol
FeS + 2 Rb = Fe + Rb2S   -62 ± 3 kcal/mol
Eu2S3 + Co2S3 = 2 CoS2 + 2 EuS   -6 ± 5 kcal/mol
P3N5 + 8 Er = 5 ErN + 3 ErP   -644 ± 30 kcal/mol
KF + Hg2F2: no products of lower energy found
MoCl6 + 3 Zn = Mo + 3 ZnCl2   -176 ± 5 kcal/mol

* * *

NdI3 + SiI4: no products of lower energy found
4 SbCl5 + 5 Hf -> 4 Sb + 5 HfCl4   −32.55 ± 0.6 eV
YI3 + FeI2: no products of lower energy found
3 TcI4 + 4 Sc -> 3 Tc + 4 ScI3   −18.97 ± 0.4 eV
CoF3 + 3 Li -> Co + 3 LiF   −11.11 ± 0.14 eV
CF4 + ReF7: no products of lower energy found
PBr3 + Cr -> P + CrBr3   −2.38 ± 0.1 eV
TiF4 + Ru: no products of lower energy found
6 CaO + 2 Nb2O5 -> Ca2Nb2O7 + Ca4Nb2O9   −4.85 ± 0.4 eV
4 TlCl3 + 3 PCl3 -> 3 PCl5 + 2 Tl2Cl3   −0.77 ± 0.2 eV

* * *

PrCl3 + Ir: no products of lower energy found
La2Se3 + 3 Ba -> 2 La + 3 BaSe   -66 ± 7 kcal/mol

* * *

2 AsF5 + 2 XeF4 ⟶ XeAsF11 + XeAsF7   −0.89 ± 0.16 eV
TmI3 + LuI3: no products of lower energy found
RhCl3 + 3 Cu ⟶ Rh + 3 CuCl   −1.02 ± 0.14 eV
AsCl3 + TaCl5: no products of lower energy found
3 ZnO + 2 Pr ⟶ 3 Zn + Pr2O3   −7.68 ± 0.16 eV
Dy2Se3 + Cd: no products of lower energy found